Crystal structures of UO2 (calculated, machine-learned potential, ±7 meV/atom)

a) P4_2/mnm, 47.4 Å³ per formula unit, energy above the lowest 194 meV/atom; a = 5.116 Å, c = 3.620 Å
   U (0.000, 0.000, 0.000): 6 O at 2.25–2.27 Å
   O (0.311, 0.311, 0.000): 3 U at 2.25–2.27 Å
b) Fm-3m, 40.2 Å³ per formula unit, energy above the lowest 0 meV/atom; a = 5.437 Å
   U (0.500, 0.000, 0.000): 8 O at 2.35 Å
   O (0.750, 0.750, 0.250): 4 U at 2.35 Å

Crystal structures of UOF4

1) Fdd2, 101.3 Å³ per formula unit, relative energy 38 meV/atom; a = 17.264 Å, b = 18.432 Å, c = 5.095 Å
   U (0.948, 0.366, 0.606): 1 O at 1.79 Å, 5 F at 1.95–2.26 Å
   O (0.536, 0.220, 0.751): 1 U at 1.79 Å
   F (0.655, 0.429, 0.524): 1 U at 2.03 Å
   F (0.982, 0.418, 0.936): 1 U at 2.02 Å
   F (0.681, 0.288, 0.700): 1 U at 1.95 Å
   F (0.823, 0.376, 0.732): 2 U at 2.25 Å

2) R3m, 94.6 Å³ per formula unit, relative energy 0 meV/atom; a = 13.255 Å, c = 5.598 Å
   U (0.862, 0.723, 0.991): 1 O at 1.77 Å, 6 F at 1.94–2.28 Å
   O (0.727, 0.864, 0.452): 1 U at 1.77 Å
   F (0.045, 0.758, 0.914): 2 U at 2.27 Å
   F (0.591, 0.409, 0.555): 1 U at 1.94 Å
   F (0.922, 0.844, 0.727): 1 U at 2.03 Å

Crystal structures of UOs2

a) P6_3/mmc, 52.4 Å³ per formula unit, relative energy 0 meV/atom; a = 5.318 Å, c = 8.554 Å
   U (0.333, 0.667, 0.426): 4 U at 3.02–3.32 Å, 12 Os at 3.06–3.15 Å
   Os (0.000, 0.000, 0.500): 6 Os at 2.65 Å, 6 U at 3.13 Å
   Os (0.829, 0.171, 0.250): 6 Os at 2.60–2.72 Å, 6 U at 3.06–3.15 Å

b) Fd-3m, 52.6 Å³ per formula unit, relative energy 18 meV/atom; a = 7.493 Å; origin choice 2
   U (0.375, 0.875, 0.375): 12 Os at 3.11 Å, 4 U at 3.24 Å
   Os (0.000, 0.000, 0.500): 6 Os at 2.65 Å, 6 U at 3.11 Å

Crystal structures of UP2

a) I4mm, 56.0 Å³ per formula unit, relative energy 0 meV/atom
   U: 9 P at 2.73–2.91 Å, 8 U at 3.79–4.44 Å
   U: 9 P at 2.72–2.86 Å, 8 U at 3.80–4.23 Å
   U: 9 P at 2.78–2.94 Å, 8 U at 3.80–4.44 Å
   P: 5 U at 2.72–2.79 Å
   P: 5 U at 2.73–2.75 Å
   P: 2 P at 2.38 Å, 4 U at 2.86–2.94 Å
   P: 5 U at 2.77–2.83 Å
b) P4/nmm, 55.4 Å³ per formula unit, relative energy 9 meV/atom
   U: 9 P at 2.74–2.89 Å, 8 U at 3.77–4.33 Å
   P: 5 U at 2.74–2.79 Å
   P: 4 U at 2.89 Å